Crystal structures (calculated, ±1.2 kcal/mol per atom)

K2MgH8S2O12
Space group P1 (No. 1), 50 atoms in the conventional cell
Cell: a = 7.576 Å, b = 8.068 Å, c = 9.277 Å, α = 85.49 °, β = 83.46 °, γ = 84.22 °
K ×1; neighbours 11 O at 2.73–3.40 Å
K ×1; neighbours 10 O at 2.67–3.54 Å
K ×1; neighbours 9 O at 2.64–3.53 Å
K ×1; neighbours 10 O at 2.63–3.55 Å
Mg ×1; neighbours 5 O at 1.98–2.05 Å
Mg ×1; neighbours 5 O at 1.91–2.10 Å
H ×1; neighbours 1 O at 0.98 Å
H ×1; neighbours 1 O at 0.98 Å
H ×1; neighbours 1 O at 0.99 Å
H ×1; neighbours 1 O at 0.98 Å
H ×1; neighbours 1 O at 0.97 Å
H ×1; neighbours 1 O at 0.98 Å
H ×1; neighbours 1 O at 0.97 Å
H ×1; neighbours 1 O at 0.97 Å
H ×1; neighbours 1 O at 0.98 Å
H ×1; neighbours 1 O at 0.98 Å
H ×1; neighbours 1 O at 0.98 Å
H ×1; neighbours 1 O at 0.98 Å
H ×1; neighbours 1 O at 0.97 Å
H ×1; neighbours 1 O at 0.98 Å
H ×1; neighbours 1 O at 0.98 Å
H ×1; neighbours 1 O at 0.97 Å
S ×1; neighbours 4 O at 1.47–1.49 Å
S ×1; neighbours 4 O at 1.47 Å
S ×1; neighbours 4 O at 1.45–1.48 Å
S ×1; neighbours 4 O at 1.46–1.49 Å
O ×1; neighbours 2 H at 0.97 Å, 2 K at 2.63–3.02 Å
O ×1; neighbours 2 H at 0.98 Å, 1 Mg at 2.04 Å, 2 K at 2.97–3.55 Å
O ×1; neighbours 2 H at 0.97 Å, 2 K at 2.76–3.11 Å
O ×1; neighbours 2 H at 0.97 Å, 2 K at 2.86–3.21 Å
O ×1; neighbours 1 S at 1.47 Å, 1 Mg at 2.03 Å, 2 K at 3.02–3.16 Å
O ×1; neighbours 1 S at 1.48 Å, 1 Mg at 1.98 Å, 2 K at 2.88–3.54 Å
O ×1; neighbours 1 S at 1.45 Å, 2 K at 2.68–2.81 Å
O ×1; neighbours 1 S at 1.49 Å, 1 Mg at 2.10 Å, 2 K at 2.86 Å
O ×1; neighbours 2 H at 0.98 Å, 1 Mg at 2.05 Å, 2 K at 3.15–3.40 Å
O ×1; neighbours 2 H at 0.98 Å, 1 Mg at 2.04 Å, 1 K at 3.49 Å
O ×1; neighbours 2 H at 0.98 Å, 1 Mg at 2.01 Å, 1 K at 3.48 Å
O ×1; neighbours 2 H at 0.98 Å, 1 Mg at 2.00 Å, 1 K at 3.27 Å
O ×1; neighbours 1 S at 1.47 Å, 2 K at 2.71–2.80 Å
O ×1; neighbours 1 S at 1.48 Å, 1 Mg at 1.91 Å, 1 K at 3.12 Å
O ×1; neighbours 1 S at 1.48 Å, 1 Mg at 2.10 Å, 1 K at 3.03 Å
O ×1; neighbours 1 S at 1.46 Å, 2 K at 2.79–2.94 Å
O ×1; neighbours 1 S at 1.48 Å, 1 K at 2.85 Å
O ×1; neighbours 1 S at 1.47 Å, 1 K at 3.53 Å
O ×1; neighbours 1 S at 1.48 Å, 2 K at 2.70–2.89 Å
O ×1; neighbours 1 S at 1.47 Å, 2 K at 2.76–2.80 Å
O ×1; neighbours 1 S at 1.49 Å, 2 K at 2.64–3.29 Å
O ×1; neighbours 1 S at 1.48 Å, 2 K at 2.80–2.91 Å
O ×1; neighbours 1 S at 1.47 Å, 2 K at 2.72–2.73 Å
O ×1; neighbours 1 S at 1.48 Å, 1 K at 2.67 Å
Volume 279.6 Å³ per formula unit, formation energy −956 kcal/mol

---

ZnNF3
Space group Pm-3m (No. 221), 5 atoms in the conventional cell
Cell: a = 3.905 Å
Zn ×1; neighbours 6 F at 1.95 Å
N ×1
F ×3; neighbours 2 Zn at 1.95 Å
Volume 59.6 Å³ per formula unit, formation energy −28 kcal/mol

---

Li2CaN2
Space group P-3m1 (No. 164), 5 atoms in the conventional cell
Cell: a = 3.406 Å, c = 5.943 Å
Li ×2; neighbours 4 N at 2.10–2.12 Å
Ca ×1; neighbours 6 N at 2.49 Å
N ×2; neighbours 4 Li at 2.10–2.12 Å, 3 Ca at 2.49 Å
Volume 59.7 Å³ per formula unit, formation energy −14 kcal/mol

---

BaF3
Space group R3m (No. 160), 12 atoms in the conventional cell
Cell: a = 4.598 Å, c = 9.951 Å
Ba ×3; neighbours 14 F at 2.62–3.32 Å
F ×3; neighbours 4 Ba at 2.71–2.72 Å
F ×3; neighbours 4 Ba at 2.62–2.75 Å
F ×3; neighbours 6 Ba at 2.97–3.32 Å
Volume 60.7 Å³ per formula unit, formation energy −276 kcal/mol


Crystal structure (±0.03 eV/atom)

### K2Al2Sb2O7
Space group P-3m1 (No. 164), 13 atoms in the conventional cell
Cell: a = 5.629 Å, c = 7.994 Å
K ×2 at 0.3333 0.6667 0.4090; neighbours 9 O at 2.88–2.97 Å
Al ×2 at 0.0000 0.0000 0.2137; neighbours 4 O at 1.71–1.76 Å
Sb ×2 at 0.3333 0.6667 0.8435; neighbours 3 O at 1.93 Å
O ×6 at 0.8311 0.6621 0.2921; neighbours 1 Al at 1.76 Å, 1 Sb at 1.93 Å, 3 K at 2.88–2.97 Å
O ×1 at 0.0000 0.0000 0.0000; neighbours 2 Al at 1.71 Å
Volume 219.4 Å³ per formula unit, formation energy -2.436 eV/atom